K2AgCeE6 (Fm-3m), E = F, Br and I (calculated, machine-learned potential, ±0.03 eV per atom)

- K2AgCeF6: a 9.273 Å, volume per formula unit 199.3 Å³, shortest distance from E 2.26 Å, formation energy -30.17 eV per formula unit
- K2AgCeBr6: a 11.268 Å, volume per formula unit 357.6 Å³, shortest distance from E 2.78 Å, formation energy -17.01 eV per formula unit
- K2AgCeI6: a 12.058 Å, volume per formula unit 438.3 Å³, shortest distance from E 2.96 Å, formation energy -13.15 eV per formula unit


K2LInBr6 (Fm-3m), L = Cu, Ag and Au (±0.7 kcal/mol per atom)

| compound | a (Å) | L–Br distance (Å) | formation energy from the elements (kcal/mol) |
| --- | --- | --- | --- |
| K2CuInBr6 | 10.548 | 2.63 | -288 |
| K2AgInBr6 | 10.807 | 2.76 | -289 |
| K2AuInBr6 | 10.804 | 2.75 | -252 |


K2MSbCl6 (Fm-3m), M = Li, Na and Rb (±0.03 eV per atom)

{"compound": "K2LiSbCl6", "a (Å)": "10.189", "M–Cl distance (Å)": "2.49", "formation energy (eV per formula unit)": "-16.93"}
{"compound": "K2NaSbCl6", "a (Å)": "10.516", "M–Cl distance (Å)": "2.65", "formation energy (eV per formula unit)": "-16.78"}
{"compound": "K2RbSbCl6", "a (Å)": "11.245", "M–Cl distance (Å)": "3.01", "formation energy (eV per formula unit)": "-16.33"}


K2ZSmCl6 (Fm-3m), Z = Cu, Ag and Au (±0.03 eV/atom)

| compound | a (Å) | volume per formula unit (Å³) | Z–Cl distance (Å) | formation energy from the elements (eV/atom) |
| --- | --- | --- | --- | --- |
| K2CuSmCl6 | 10.307 | 273.8 | 2.51 | -2.056 |
| K2AgSmCl6 | 10.630 | 300.3 | 2.67 | -2.042 |
| K2AuSmCl6 | 10.649 | 301.9 | 2.68 | -1.851 |